Mixtures of solids and their lowest-energy products at 0 K (calculated)

K2O + Ru: no products of lower energy found
TlF + Hg: no products of lower energy found
Tb2Te3 + Ru: no products of lower energy found
SrBr2 + Pa: no products of lower energy found
PBr3 + YbBr3: no products of lower energy found
As2Se3 + TiSe2: no products of lower energy found
CeF3 + Nd: no products of lower energy found
WS2 + Tc: no products of lower energy found
3 RuO2 + 4 Fe → 3 Ru + 2 Fe2O3   -174 ± 6 kcal/mol
SnSe + Al2Se3: no products of lower energy found

IrS2 + 4 Li = Ir + 2 Li2S   -761 ± 20 kJ/mol
MnTe + CaTe: no products of lower energy found
BaF2 + Nb: no products of lower energy found
Er2Se3 + La2Se3: no products of lower energy found
2 BiF3 + 3 Pb = 2 Bi + 3 PbF2   -187 ± 20 kJ/mol
LuCl3 + Tb = Lu + TbCl3   -59 ± 10 kJ/mol
SrI2 + BaI2: no products of lower energy found
3 SnI2 + 2 Lu = 3 Sn + 2 LuI3   -665 ± 20 kJ/mol

PmBr3 + FeBr2: no products of lower energy found

CF4 + 2 Ba -> C + 2 BaF2
Formation energies (kJ/mol): CF4 −963; Ba 0; C 0; BaF2 −1214.
ΔE = 1×(0) + 2×(−1214) − 1×(−963) − 2×(0) = −1465 ± 13 kJ/mol

3 WSe2 + 4 La -> 3 W + 2 La2Se3
Formation energies (kJ/mol): WSe2 −184; La 0; W 0; La2Se3 −1111.
ΔE = 3×(0) + 2×(−1111) − 3×(−184) − 4×(0) = −1670 ± 50 kJ/mol

Na2S + Bi: no products of lower energy found
HgSe + Mn ⟶ Hg + MnSe   -132 ± 11 kJ/mol
2 MnO + Th ⟶ 2 Mn + ThO2   -446 ± 10 kJ/mol
HF + SrF2: no products of lower energy found
Mn3N2 + Si3N4 ⟶ 3 MnSiN2   -128 ± 40 kJ/mol
SnBr4 + 2 Zn ⟶ Sn + 2 ZnBr2   -270 ± 13 kJ/mol
SnCl4 + 2 Be ⟶ Sn + 2 BeCl2   -454 ± 13 kJ/mol
PbS2 + 4 K ⟶ Pb + 2 K2S   -637 ± 20 kJ/mol

WTe2 + 2 Ni -> W + 2 NiTe
Formation energies (kJ/mol): WTe2 -45; Ni 0; W 0; NiTe -55.
ΔE = 1×(0) + 2×(-55) − 1×(-45) − 2×(0) = -65 ± 18 kJ/mol

In2Se3 + Pm2Se3: no products of lower energy found

PbCl2 + OsCl4: no products of lower energy found

ErCl3 + CuCl2: no products of lower energy found

Al2Se3 + Sn: no products of lower energy found

3 UO3 + 2 Cu -> Cu2O + U3O8
Formation energies (kJ/mol): UO3 -1242.6; Cu 0.0; Cu2O -176.3; U3O8 -3633.5.
ΔE = 1×(-176.3) + 1×(-3633.5) − 3×(-1242.6) − 2×(0.0) ≈ -82 ± 30 kJ/mol

NiS + Ir2S3: no products of lower energy found
ScI3 + Ho ⟶ Sc + HoI3   -19 ± 2 kcal/mol
ThCl4 + Cu: no products of lower energy found
Li2Se + Rb: no products of lower energy found
CoF2 + Bi: no products of lower energy found
ZrBr4 + FeBr3: no products of lower energy found